# Polymorphs of Na3ZnCPO7 (calculated, ±8 kJ/mol)

A) P2_1/m, 147.9 Å³ per formula unit, energy above the lowest 0.0 kJ/mol; a = 5.088 Å, b = 6.569 Å, c = 8.849 Å, β = 90.0 °
   Na: 6 to 7 O at 2.28–2.80 Å
   Zn: 6 O at 2.00–2.32 Å
   P: 4 O at 1.53–1.55 Å
   C: 3 O at 1.28 Å
   O: 0 to 1 C at 1.28 Å, 2 to 4 Na at 2.28–2.80 Å, 0 to 1 Zn at 2.00–2.32 Å, 0 to 1 P at 1.53–1.55 Å

B) P2_1/m, 149.0 Å³ per formula unit, energy above the lowest 15.3 kJ/mol; a = 5.203 Å, b = 6.481 Å, c = 8.837 Å, β = 90.6 °
   Na: 5 to 6 O at 2.21–2.66 Å
   Zn: 5 O at 1.96–2.14 Å
   P: 4 O at 1.52–1.55 Å
   C: 3 O at 1.27–1.30 Å
   O: 0 to 1 C at 1.27–1.30 Å, 2 to 3 Na at 2.21–2.66 Å, 0 to 1 Zn at 1.96–2.14 Å, 0 to 1 P at 1.52–1.55 Å